# Solid-state reactions, energies at 0 K (computed)

CaO + 2 Gd2O3 → CaGd4O7
Formation energies (eV): CaO -6.5841; Gd2O3 -19.0610; CaGd4O7 -44.2109.
ΔE = 1×(-44.2109) − 1×(-6.5841) − 2×(-19.0610) ≈ 0.50 ± 0.2 eV

Sb2O3 + UO3 → USb2O6
Formation energies (eV): Sb2O3 -7.4081; UO3 -12.8786; USb2O6 -20.7321.
ΔE = 1×(-20.7321) − 1×(-7.4081) − 1×(-12.8786) ≈ -0.45 ± 0.15 eV

5 PbF2 + 3 CrF3 → Pb5Cr3F19
Formation energies (eV): PbF2 -6.965; CrF3 -11.899; Pb5Cr3F19 -71.394.
ΔE = 1×(-71.394) − 5×(-6.965) − 3×(-11.899) ≈ -0.87 ± 0.2 eV

3 Bi2S3 + Cs2S → 2 CsBi3S5
Formation energies (eV): Bi2S3 -1.49; Cs2S -3.74; CsBi3S5 -4.90.
ΔE = 2×(-4.90) − 3×(-1.49) − 1×(-3.74) = -1.59 ± 0.4 eV

2 HfF4 + NdF3 → NdHf2F11
Formation energies (eV): HfF4 -20.12; NdF3 -17.61; NdHf2F11 -57.72.
ΔE = 1×(-57.72) − 2×(-20.12) − 1×(-17.61) = 0.13 ± 0.1 eV

ThS2 + Nd2S3 → Nd2ThS5
Formation energies (eV): ThS2 -6.916; Nd2S3 -12.107; Nd2ThS5 -19.072.
ΔE = 1×(-19.072) − 1×(-6.916) − 1×(-12.107) ≈ -0.05 ± 0.18 eV

* * *

P3N5 + 2 Ca3N2 ⟶ 3 Ca2PN3   -11.27 ± 0.6 eV
Sb2O5 + 3 La2O3 ⟶ 2 La3SbO7   -4.56 ± 0.4 eV
Ga2S3 + 2 FeS ⟶ Ga2Fe2S5   -0.15 ± 0.2 eV
2 MnO + 3 CdO ⟶ Cd3Mn2O5   0.16 ± 0.17 eV
4 SiO2 + Al2O3 ⟶ Al2Si4O11   0.68 ± 0.3 eV
Al2Se3 + K2Se ⟶ 2 KAlSe2   -1.87 ± 0.2 eV
Li2S + As2S3 ⟶ 2 LiAsS2   -0.28 ± 0.18 eV
2 BaCl2 + ErCl3 ⟶ Ba2ErCl7   -0.71 ± 0.07 eV

* * *

3 BaCl2 + 2 YCl3 = Ba3Y2Cl12
Formation energies (kcal/mol): BaCl2 -207; YCl3 -243; Ba3Y2Cl12 -1098.
ΔE = 1×(-1098) − 3×(-207) − 2×(-243) = 9 ± 3 kcal/mol

PdCl2 + 2 SCl2 = PdS2Cl6
Formation energies (kcal/mol): PdCl2 -43.1; SCl2 -14.8; PdS2Cl6 -80.5.
ΔE = 1×(-80.5) − 1×(-43.1) − 2×(-14.8) ≈ -8 ± 5 kcal/mol

KF + EuF3 = KEuF4
Formation energies (kcal/mol): KF -135.8; EuF3 -384.5; KEuF4 -527.5.
ΔE = 1×(-527.5) − 1×(-135.8) − 1×(-384.5) ≈ -7 ± 1 kcal/mol

2 B2O3 + Tb2O3 = Tb2B4O9
Formation energies (kcal/mol): B2O3 -309.47; Tb2O3 -444.44; Tb2B4O9 -1107.94.
ΔE = 1×(-1107.94) − 2×(-309.47) − 1×(-444.44) ≈ -45 ± 6 kcal/mol

* * *

SrO + ReO2 ⟶ SrReO3
Formation energies (kJ/mol): SrO −593; ReO2 −446; SrReO3 −1080.
ΔE = 1×(−1080) − 1×(−593) − 1×(−446) = −41 ± 8 kJ/mol

Li2O + 5 Ga2O3 ⟶ 2 LiGa5O8
Formation energies (kJ/mol): Li2O −601.0; Ga2O3 −1098.8; LiGa5O8 −3148.4.
ΔE = 2×(−3148.4) − 1×(−601.0) − 5×(−1098.8) ≈ −202 ± 40 kJ/mol

Al2Te3 + SrTe ⟶ SrAl2Te4
Formation energies (kJ/mol): Al2Te3 −273; SrTe −390; SrAl2Te4 −687.
ΔE = 1×(−687) − 1×(−273) − 1×(−390) = −24 ± 20 kJ/mol

CaO + 4 HfO2 ⟶ CaHf4O9
Formation energies (kJ/mol): CaO −635.27; HfO2 −1122.22; CaHf4O9 −5159.63.
ΔE = 1×(−5159.63) − 1×(−635.27) − 4×(−1122.22) ≈ −35 ± 20 kJ/mol

Ca3N2 + AlN ⟶ Ca3AlN3
Formation energies (kJ/mol): Ca3N2 −407; AlN −315; Ca3AlN3 −760.
ΔE = 1×(−760) − 1×(−407) − 1×(−315) = −38 ± 20 kJ/mol

3 K2Se + ZnSe ⟶ K6ZnSe4
Formation energies (kJ/mol): K2Se −370.7; ZnSe −178.1; K6ZnSe4 −1356.9.
ΔE = 1×(−1356.9) − 3×(−370.7) − 1×(−178.1) ≈ −67 ± 30 kJ/mol

4 Li2O + PbO2 ⟶ Li8PbO6
Formation energies (kJ/mol): Li2O −601.0; PbO2 −271.6; Li8PbO6 −2765.2.
ΔE = 1×(−2765.2) − 4×(−601.0) − 1×(−271.6) ≈ −90 ± 20 kJ/mol

2 KF + PdF2 ⟶ K2PdF4
Formation energies (kJ/mol): KF −568; PdF2 −360; K2PdF4 −1588.
ΔE = 1×(−1588) − 2×(−568) − 1×(−360) = −92 ± 5 kJ/mol

4 CsF + 3 MgF2 ⟶ Cs4Mg3F10
Formation energies (kJ/mol): CsF −555.31; MgF2 −1127.34; Cs4Mg3F10 −5718.60.
ΔE = 1×(−5718.60) − 4×(−555.31) − 3×(−1127.34) ≈ −115 ± 12 kJ/mol

Cr2S3 + 3 Pr2S3 ⟶ 2 Pr3CrS6
Formation energies (kJ/mol): Cr2S3 −442.79; Pr2S3 −1170.70; Pr3CrS6 −1982.18.
ΔE = 2×(−1982.18) − 1×(−442.79) − 3×(−1170.70) ≈ −9 ± 40 kJ/mol

* * *

3 Li2S + Bi2S3 → 2 Li3BiS3   7 ± 7 kcal/mol
5 CuO + P2O5 → Cu5P2O10   -67 ± 7 kcal/mol
2 CsBr + CuBr2 → Cs2CuBr4   -3 ± 1.2 kcal/mol
3 SbF5 + InF3 → InSb3F18   -13 ± 4 kcal/mol
2 SnSe2 + K2Se → K2Sn2Se5   -28 ± 6 kcal/mol
WO3 + 3 PbO → Pb3WO6   -9 ± 4 kcal/mol
HfS2 + Er2S3 → Er2HfS5   -3 ± 4 kcal/mol
3 TlI + SnI2 → Tl3SnI5   -2 ± 1.5 kcal/mol

* * *

3 Li2O + CuO ⟶ Li6CuO4   0.25 ± 0.18 eV
SnBr4 + 2 KBr ⟶ K2SnBr6   -0.40 ± 0.07 eV
3 BaF2 + AlF3 ⟶ Ba3AlF9   -0.47 ± 0.09 eV
LiCl + 3 CsCl ⟶ Cs3LiCl4   0.38 ± 0.06 eV